Crystal structures of Mg6FeSnO8 (computed, ±10 kJ/mol)

1) Pmm2, 172.6 Å³ per formula unit, relative energy 12.9 kJ/mol
   Mg: 5 O at 2.01–2.19 Å
   Fe: 5 O at 1.96–2.22 Å
   Sn: 6 O at 2.08–2.89 Å
   O: 0 to 2 Fe at 1.96–2.22 Å, 3 to 5 Mg at 2.01–2.19 Å, 0 to 2 Sn at 2.08–2.89 Å

2) Pmm2, 169.2 Å³ per formula unit, relative energy 0.0 kJ/mol
   Mg: 5 O at 1.98–2.21 Å
   Fe: 5 O at 2.11–2.15 Å
   Sn: 6 O at 2.06–2.80 Å
   O: 2 to 5 Mg at 1.98–2.21 Å, 0 to 2 Fe at 2.11–2.15 Å, 0 to 2 Sn at 2.06–2.80 Å

Crystal structures of Mg6FeTiO8

A) P4/mmm, 152.3 Å³ per formula unit, energy above the lowest 34.5 kJ/mol; a = 4.236 Å, c = 8.489 Å
   Mg: 6 O at 2.10–2.15 Å
   Ti: 6 O at 2.12 Å
   Fe: 6 O at 2.12 Å
   O: 4 to 6 Mg at 2.10–2.15 Å, 0 to 2 Fe at 2.12 Å, 0 to 2 Ti at 2.12 Å
B) P4/mmm, 151.0 Å³ per formula unit, energy above the lowest 0.0 kJ/mol; a = 4.211 Å, c = 8.518 Å
   Mg: 6 O at 2.07–2.16 Å
   Ti: 6 O at 2.11–2.18 Å
   Fe: 6 O at 2.11–2.18 Å
   O: 2 to 6 Mg at 2.07–2.16 Å, 0 to 2 Fe at 2.11–2.18 Å, 0 to 2 Ti at 2.11–2.18 Å

Crystal structures of Mg6FeZn (±1.2 kcal/mol)

a) Amm2, 155.6 Å³ per formula unit, relative energy 0.7 kcal/mol; a = 4.818 Å, b = 6.128 Å, c = 10.540 Å
   Mg (0.500, 0.249, 0.083): 8 Mg at 3.00–3.08 Å, 2 Fe at 3.03–3.07 Å, 2 Zn at 3.04 Å
   Mg (0.000, 0.255, 0.912): 8 Mg at 2.93–3.17 Å, 2 Fe at 2.96 Å, 2 Zn at 2.99 Å
   Mg (0.000, 0.500, 0.171): 2 Zn at 2.96 Å, 10 Mg at 2.99–3.11 Å
   Mg (0.000, 0.500, 0.673): 2 Fe at 2.93 Å, 10 Mg at 2.93–3.17 Å
   Zn (0.500, 0.500, 0.333): 10 Mg at 2.96–3.05 Å, 2 Fe at 3.06 Å
   Fe (0.500, 0.500, 0.832): 10 Mg at 2.93–3.07 Å, 2 Zn at 3.06 Å

b) Amm2, 155.7 Å³ per formula unit, relative energy 0.0 kcal/mol; a = 4.834 Å, b = 6.132 Å, c = 10.506 Å
   Mg (0.000, 0.261, 0.092): 2 Zn at 2.85–3.23 Å, 8 Mg at 2.93–3.20 Å, 2 Fe at 2.94 Å
   Mg (0.000, 0.500, 0.836): 10 Mg at 3.00–3.06 Å, 2 Zn at 3.07 Å
   Mg (0.500, 0.242, 0.912): 2 Fe at 2.96–3.12 Å, 8 Mg at 2.97–3.16 Å, 2 Zn at 2.98 Å
   Mg (0.500, 0.500, 0.665): 10 Mg at 3.00–3.05 Å, 2 Fe at 3.07 Å
   Zn (0.000, 0.500, 0.325): 10 Mg at 2.85–3.23 Å, 2 Fe at 2.92 Å
   Fe (0.500, 0.500, 0.168): 2 Zn at 2.92 Å, 10 Mg at 2.94–3.12 Å

Crystal structures of Mg6GaB (±7 meV/atom)

1) Amm2, 153.7 Å³ per formula unit, relative energy 0 meV/atom
   Mg: 1 B at 2.49 Å, 2 Ga at 2.76 Å, 8 Mg at 2.92–3.23 Å
   Mg: 2 Ga at 2.83 Å, 10 Mg at 2.97–3.28 Å
   Mg: 2 B at 2.68 Å, 9 Mg at 2.89–3.48 Å, 1 Ga at 3.17 Å
   Mg: 2 B at 2.42 Å, 10 Mg at 2.91–3.48 Å
   Ga: 8 Mg at 2.76–3.17 Å
   B: 8 Mg at 2.42–2.68 Å
2) Amm2, 154.3 Å³ per formula unit, relative energy 36 meV/atom
   Mg: 1 B at 2.44 Å, 8 Mg at 2.91–3.15 Å, 2 Ga at 3.09–3.14 Å
   Mg: 2 B at 2.67 Å, 9 Mg at 2.94–3.42 Å
   Mg: 2 B at 2.53 Å, 2 Ga at 2.80 Å, 8 Mg at 2.91–3.42 Å
   Mg: 2 Ga at 2.75 Å, 8 Mg at 2.94–3.28 Å
   Ga: 8 Mg at 2.75–3.14 Å
   B: 8 Mg at 2.44–2.67 Å

Crystal structures of Mg6GaBO8 (±2 kcal/mol)

A) Amm2, 150.1 Å³ per formula unit, relative energy 9.4 kcal/mol
   Mg: 6 O at 2.01–2.46 Å
   Ga: 6 O at 1.85–2.10 Å
   B: 2 O at 1.42 Å
   O: 0 to 2 Ga at 1.85–2.10 Å, 4 to 6 Mg at 2.01–2.46 Å, 0 to 1 B at 1.42 Å
B) Amm2, 150.4 Å³ per formula unit, relative energy 0.0 kcal/mol
   Mg: 6 O at 1.98–2.28 Å
   Ga: 4 O at 1.89–2.11 Å
   B: 2 O at 1.39 Å
   O: 2 to 6 Mg at 1.98–2.28 Å, 0 to 1 Ga at 1.89–2.11 Å, 0 to 1 B at 1.39 Å

Crystal structures of Mg6GaBi (±1.2 kcal/mol)

1) Amm2, 181.2 Å³ per formula unit, relative energy 0.9 kcal/mol
   Mg: 2 Ga at 3.13–3.21 Å, 8 Mg at 3.15–3.27 Å, 2 Bi at 3.17 Å
   Mg: 8 Mg at 3.08–3.43 Å, 2 Ga at 3.13 Å, 2 Bi at 3.21 Å
   Mg: 2 Ga at 3.12 Å, 10 Mg at 3.12–3.25 Å
   Mg: 10 Mg at 3.09–3.25 Å, 2 Bi at 3.17 Å
   Ga: 10 Mg at 3.12–3.21 Å, 2 Bi at 3.25 Å
   Bi: 10 Mg at 3.17–3.21 Å, 2 Ga at 3.25 Å

2) Amm2, 180.8 Å³ per formula unit, relative energy 0.0 kcal/mol
   Mg: 1 Ga at 2.95 Å, 8 Mg at 3.06–3.29 Å, 2 Bi at 3.14 Å
   Mg: 2 Ga at 3.10 Å, 10 Mg at 3.15–3.24 Å
   Mg: 8 Mg at 3.02–3.29 Å, 2 Ga at 3.07 Å, 2 Bi at 3.18–3.21 Å
   Mg: 2 Bi at 3.09 Å, 10 Mg at 3.13–3.26 Å
   Ga: 8 Mg at 2.95–3.10 Å
   Bi: 10 Mg at 3.09–3.21 Å